# Relaxed crystal structure (calculated, machine-learned potential, ±1.2 kcal/mol per atom)

YbZn2
Space group Imma (No. 74), 12 atoms in the conventional cell
Cell: a = 4.533 Å, b = 7.229 Å, c = 7.506 Å
Yb ×4; neighbours 12 Zn at 3.09–3.29 Å, 6 Yb at 3.69–4.53 Å
Zn ×8; neighbours 4 Zn at 2.60–2.78 Å, 6 Yb at 3.09–3.29 Å
Volume 61.5 Å³ per formula unit, formation energy -19 kcal/mol


# Relaxed crystal structures

### K2Pt
Space group Fm-3m (No. 225), 12 atoms in the conventional cell
Cell: a = 7.535 Å
K ×8 at 0.2500 0.7500 0.7500
Pt ×4 at 0.0000 0.0000 0.5000
Volume 107.0 Å³ per formula unit, formation energy 10 kcal/mol

### Pb4SO8
Space group P-1 (No. 2), 26 atoms in the conventional cell
Cell: a = 5.624 Å, b = 8.011 Å, c = 10.471 Å, α = 71.13 °, β = 78.06 °, γ = 80.53 °
Pb ×2 at 0.7725 0.4007 0.9634
Pb ×2 at 0.7344 0.8962 0.0425
Pb ×2 at 0.2326 0.4780 0.6645
Pb ×2 at 0.1369 0.0297 0.6706
S ×2 at 0.6964 0.7502 0.6681
O ×2 at 0.6264 0.8193 0.2578
O ×2 at 0.8151 0.6094 0.0783
O ×2 at 0.9633 0.2675 0.7603
O ×2 at 0.0873 0.8981 0.9157
O ×2 at 0.8851 0.6822 0.7602
O ×2 at 0.4592 0.6935 0.7483
O ×2 at 0.7711 0.6733 0.5531
O ×2 at 0.6818 0.9440 0.6172
Volume 217.1 Å³ per formula unit, formation energy -334 kcal/mol

### RbTbS2O12
Space group P2_1/c (No. 14), 64 atoms in the conventional cell
Cell: a = 5.512 Å, b = 18.018 Å, c = 9.753 Å, β = 96.56 °
Rb ×4 at 0.9731 0.8697 0.9177
Tb ×4 at 0.4883 0.6568 0.8373
S ×4 at 0.5269 0.7615 0.0742
S ×4 at 0.0254 0.5763 0.7660
O ×4 at 0.5561 0.9093 0.5864
O ×4 at 0.2472 0.5533 0.8574
O ×4 at 0.2679 0.2308 0.4923
O ×4 at 0.5278 0.5108 0.4456
O ×4 at 0.1796 0.8987 0.6255
O ×4 at 0.5439 0.8428 0.0914
O ×4 at 0.0852 0.6531 0.7220
O ×4 at 0.5226 0.7687 0.7154
O ×4 at 0.3045 0.7400 0.9835
O ×4 at 0.9751 0.5271 0.6496
O ×4 at 0.3880 0.9255 0.6607
O ×4 at 0.8144 0.5802 0.8471
Volume 240.6 Å³ per formula unit, formation energy -604 kcal/mol